Crystal structures (computed, ±0.05 eV per atom)

Tb3Bi
Space group I4/mmm (No. 139), 8 atoms in the conventional cell
Cell: a = 4.642 Å, c = 10.547 Å
Tb ×4; neighbours 12 Tb at 3.28–4.64 Å, 4 Bi at 3.51 Å
Tb ×2; neighbours 4 Bi at 3.28 Å, 12 Tb at 3.51–4.64 Å
Bi ×2; neighbours 12 Tb at 3.28–3.51 Å
Volume 113.6 Å³ per formula unit, formation energy -1.86 eV per formula unit
Same arrangement of atoms: Nb3Ni, Tm3Sn, Sm3Ag

---

Y3Co6Sn5
Space group Immm (No. 71), 28 atoms in the conventional cell
Cell: a = 4.282 Å, b = 9.597 Å, c = 12.293 Å
Y ×2; neighbours 8 Co at 2.95–3.58 Å, 8 Sn at 3.41 Å, 4 Y at 3.88–4.28 Å
Y ×4; neighbours 8 Co at 2.97–3.66 Å, 8 Sn at 3.12–3.29 Å, 4 Y at 3.88–4.53 Å
Co ×4; neighbours 4 Co at 2.54 Å, 4 Sn at 2.57–2.88 Å, 4 Y at 2.97–3.58 Å
Co ×8; neighbours 3 Co at 2.54–2.68 Å, 4 Sn at 2.55–2.71 Å, 4 Y at 2.95–3.66 Å
Sn ×8; neighbours 4 Co at 2.56–2.71 Å, 3 Sn at 3.02–3.31 Å, 5 Y at 3.12–3.41 Å
Sn ×2; neighbours 8 Co at 2.55–2.88 Å, 4 Y at 3.12 Å
Volume 252.6 Å³ per formula unit, formation energy -6.36 eV per formula unit

---

MnP2O7
Space group P2_1 (No. 4), 20 atoms in the conventional cell
Cell: a = 4.667 Å, b = 7.649 Å, c = 6.822 Å, β = 106.42 °
Mn ×2; neighbours 6 O at 1.86–1.88 Å
P ×2; neighbours 4 O at 1.50–1.59 Å
P ×2; neighbours 4 O at 1.50–1.59 Å
O ×2; neighbours 1 P at 1.53 Å, 1 Mn at 1.88 Å
O ×2; neighbours 1 P at 1.52 Å, 1 Mn at 1.88 Å
O ×2; neighbours 1 P at 1.50 Å, 1 Mn at 1.87 Å
O ×2; neighbours 1 P at 1.50 Å, 1 Mn at 1.88 Å
O ×2; neighbours 1 P at 1.52 Å, 1 Mn at 1.86 Å
O ×2; neighbours 1 P at 1.52 Å, 1 Mn at 1.87 Å
O ×2; neighbours 2 P at 1.59 Å
Volume 116.8 Å³ per formula unit, formation energy -22.32 eV per formula unit